# Reactions of solids, 0 K (computed, machine-learned potential)

3 Li2S + 2 LuF3 -> 6 LiF + Lu2S3
Formation energies (kcal/mol): Li2S -107; LuF3 -402; LiF -148; Lu2S3 -270.
ΔE = 6×(-148) + 1×(-270) − 3×(-107) − 2×(-402) = -33 ± 9 kcal/mol

Ag2S + BeSe -> Ag2Se + BeS
Formation energies (kcal/mol): Ag2S -7; BeSe -49; Ag2Se -10; BeS -62.
ΔE = 1×(-10) + 1×(-62) − 1×(-7) − 1×(-49) = -16 ± 3 kcal/mol

6 AgBr + Y2Se3 -> 3 Ag2Se + 2 YBr3
Formation energies (kcal/mol): AgBr -22.45; Y2Se3 -253.27; Ag2Se -9.90; YBr3 -199.33.
ΔE = 3×(-9.90) + 2×(-199.33) − 6×(-22.45) − 1×(-253.27) ≈ -40 ± 12 kcal/mol

4 AlBr3 + 3 HfO2 -> 2 Al2O3 + 3 HfBr4
Formation energies (kcal/mol): AlBr3 -119; HfO2 -268; Al2O3 -403; HfBr4 -169.
ΔE = 2×(-403) + 3×(-169) − 4×(-119) − 3×(-268) = -33 ± 10 kcal/mol

2 BeBr2 + ZrTe2 -> 2 BeTe + ZrBr4
Formation energies (kcal/mol): BeBr2 -85; ZrTe2 -71; BeTe -26; ZrBr4 -167.
ΔE = 2×(-26) + 1×(-167) − 2×(-85) − 1×(-71) = 22 ± 6 kcal/mol

2 Y2Te3 + 3 HfO2 -> 2 Y2O3 + 3 HfTe2
Formation energies (kcal/mol): Y2Te3 -194.02; HfO2 -268.22; Y2O3 -459.83; HfTe2 -68.51.
ΔE = 2×(-459.83) + 3×(-68.51) − 2×(-194.02) − 3×(-268.22) ≈ 68 ± 13 kcal/mol

Sc2Se3 + Lu2O3 -> Sc2O3 + Lu2Se3
Formation energies (kcal/mol): Sc2Se3 -227; Lu2O3 -458; Sc2O3 -459; Lu2Se3 -244.
ΔE = 1×(-459) + 1×(-244) − 1×(-227) − 1×(-458) = -18 ± 7 kcal/mol

4 CsF + ZrTe2 -> 2 Cs2Te + ZrF4
Formation energies (kcal/mol): CsF -133; ZrTe2 -71; Cs2Te -85; ZrF4 -459.
ΔE = 2×(-85) + 1×(-459) − 4×(-133) − 1×(-71) = -26 ± 8 kcal/mol

2 BaS + ZrF4 -> 2 BaF2 + ZrS2
Formation energies (kcal/mol): BaS -113; ZrF4 -459; BaF2 -290; ZrS2 -121.
ΔE = 2×(-290) + 1×(-121) − 2×(-113) − 1×(-459) = -16 ± 5 kcal/mol

K2Se + ZnCl2 -> 2 KCl + ZnSe
Formation energies (kcal/mol): K2Se -89; ZnCl2 -100; KCl -104; ZnSe -43.
ΔE = 2×(-104) + 1×(-43) − 1×(-89) − 1×(-100) = -62 ± 4 kcal/mol